Crystal structures (calculated, ±0.05 eV per atom)

Zr
Space group Fm-3m (No. 225), 4 atoms in the conventional cell
Cell: a = 4.511 Å
Zr ×4 at 0.0000 0.0000 0.0000
Volume 22.9 Å³ per formula unit, formation energy 0.05 eV per formula unit
Same arrangement of atoms: Al, Pt, Ag, K

Zr
Space group P6/mmm (No. 191), 1 atoms in the conventional cell
Cell: a = 3.009 Å, c = 2.975 Å
Zr ×1 at 0.0000 0.0000 0.0000
Volume 23.3 Å³ per formula unit, formation energy 0.43 eV per formula unit
Same arrangement of atoms: U

Zr
Space group P6/mmm (No. 191), 3 atoms in the conventional cell
Cell: a = 5.018 Å, c = 3.133 Å
Zr ×1 at 0.0000 0.0000 0.0000
Zr ×2 at 0.6667 0.3333 0.5000
Volume 22.8 Å³ per formula unit, formation energy 0.00 eV per formula unit
Same arrangement of atoms: Hf, Ti

TbFeB4
Space group Pbam (No. 55), 24 atoms in the conventional cell
Cell: a = 5.889 Å, b = 11.393 Å, c = 3.386 Å
Tb ×4 at 0.8736 0.1503 0.5000
Fe ×4 at 0.8676 0.4121 0.5000
B ×4 at 0.6114 0.0459 0.0000
B ×4 at 0.6392 0.4680 0.0000
B ×4 at 0.5244 0.1903 0.0000
B ×4 at 0.7182 0.3163 0.0000
Volume 56.8 Å³ per formula unit, formation energy -3.70 eV per formula unit

Mo9NiSi6
Space group I-42m (No. 121), 32 atoms in the conventional cell
Cell: a = 9.514 Å, c = 4.909 Å
Si ×8 at 0.3394 0.3394 0.7672
Si ×4 at 0.5000 0.0000 0.5000
Ni ×2 at 0.0000 0.0000 0.5000
Mo ×16 at 0.4218 0.7757 0.7497
Mo ×2 at 0.5000 0.5000 0.5000
Volume 222.2 Å³ per formula unit, formation energy -5.89 eV per formula unit

NaEu2Tl
Space group Fm-3m (No. 225), 16 atoms in the conventional cell
Cell: a = 8.135 Å
Na ×4 at 0.5000 0.5000 0.0000
Eu ×8 at 0.7500 0.7500 0.7500
Tl ×4 at 0.0000 0.0000 0.5000
Volume 134.6 Å³ per formula unit, formation energy -1.08 eV per formula unit
Same arrangement of atoms: BeTi2Tc, Lu2AgGa, Ac2TlSn, Y2AgCd